Relaxed crystal structure (computed, machine-learned potential, ±0.03 eV/atom)

### Ga2MoTe2O10
Space group Pnma (No. 62), 60 atoms in the conventional cell
Cell: a = 8.731 Å, b = 6.031 Å, c = 15.091 Å
Ga ×8 at 0.5078 0.5051 0.8536; neighbours 6 O at 1.93–2.04 Å
Te ×4 at 0.6870 0.2500 0.6850; neighbours 3 O at 1.88–1.91 Å
Te ×4 at 0.7565 0.2500 0.0091; neighbours 3 O at 1.86–1.89 Å
Mo ×4 at 0.3287 0.7500 0.6662; neighbours 6 O at 1.72–2.35 Å
O ×8 at 0.8254 0.9840 0.5742; neighbours 1 Te at 1.86 Å, 1 Ga at 1.93 Å
O ×8 at 0.8315 0.5134 0.2658; neighbours 1 Te at 1.88 Å, 1 Ga at 1.93 Å, 1 Mo at 2.35 Å
O ×4 at 0.5859 0.2500 0.2218; neighbours 1 Mo at 1.85 Å, 2 Ga at 2.04 Å
O ×8 at 0.0854 0.4717 0.1145; neighbours 1 Mo at 1.72 Å
O ×4 at 0.8995 0.7500 0.4225; neighbours 1 Te at 1.89 Å, 2 Ga at 2.03 Å
O ×4 at 0.4041 0.2500 0.7973; neighbours 1 Te at 1.91 Å, 2 Ga at 1.98 Å
O ×4 at 0.6292 0.7500 0.8968; neighbours 2 Ga at 1.93 Å, 1 Mo at 1.98 Å
Volume 198.7 Å³ per formula unit, formation energy -1.748 eV/atom